## Relaxed crystal structure (calculated, from a machine-learned potential, ±0.05 eV/atom)

### CaH2PO6
Space group Cc (No. 9), 40 atoms in the conventional cell
Cell: a = 6.373 Å, b = 14.602 Å, c = 5.837 Å, β = 116.83 °
Ca ×4; neighbours 7 O at 2.30–2.73 Å
P ×4; neighbours 4 O at 1.50–1.70 Å
H ×4; neighbours 1 O at 0.97 Å
H ×4; neighbours 1 O at 0.97 Å
O ×4; neighbours 1 O at 1.33 Å, 1 P at 1.70 Å, 1 Ca at 2.73 Å
O ×4; neighbours 1 P at 1.51 Å, 2 Ca at 2.34–2.47 Å
O ×4; neighbours 1 P at 1.50 Å, 1 Ca at 2.49 Å
O ×4; neighbours 1 P at 1.50 Å, 2 Ca at 2.30–2.45 Å
O ×4; neighbours 2 H at 0.97 Å, 1 Ca at 2.31 Å
O ×4; neighbours 1 O at 1.33 Å
Volume 121.2 Å³ per formula unit, formation energy -1.880 eV/atom